# Relaxed crystal structure (computed, from a machine-learned potential, ±5 kJ/mol per atom)

### Na3V5H24O26
Space group P-1 (No. 2), 116 atoms in the conventional cell
Cell: a = 10.435 Å, b = 11.212 Å, c = 11.626 Å, α = 108.36 °, β = 104.49 °, γ = 110.96 °
Na ×2 at 0.2010 0.8987 0.5956
Na ×2 at 0.6317 0.4810 0.1085
Na ×2 at 0.8829 0.4955 0.3711
V ×2 at 0.1372 0.9961 0.3002
V ×2 at 0.8864 0.9776 0.0752
V ×2 at 0.6536 0.9607 0.8409
V ×2 at 0.7900 0.7557 0.7810
V ×2 at 0.0294 0.7739 0.0118
H ×2 at 0.8800 0.2280 0.2307
H ×2 at 0.7167 0.1845 0.2168
H ×2 at 0.9470 0.6263 0.1861
H ×2 at 0.9303 0.4760 0.1320
H ×2 at 0.6872 0.6166 0.9405
H ×2 at 0.6209 0.4549 0.8584
H ×2 at 0.6172 0.5367 0.3425
H ×2 at 0.5476 0.3730 0.2782
H ×2 at 0.8439 0.7746 0.2165
H ×2 at 0.7233 0.7824 0.2666
H ×2 at 0.8984 0.7580 0.5421
H ×2 at 0.8901 0.7473 0.4048
H ×2 at 0.6322 0.2135 0.9812
H ×2 at 0.4736 0.1654 0.9832
H ×2 at 0.2136 0.6360 0.4733
H ×2 at 0.1642 0.4810 0.3850
H ×2 at 0.3328 0.7824 0.4049
H ×2 at 0.4522 0.8647 0.5508
H ×2 at 0.4314 0.1933 0.6668
H ×2 at 0.4612 0.1778 0.7983
H ×2 at 0.2638 0.7385 0.1794
H ×2 at 0.1953 0.5904 0.1758
H ×2 at 0.6246 0.7164 0.5027
H ×2 at 0.4602 0.6054 0.3979
O ×2 at 0.1418 0.9883 0.4357
O ×2 at 0.9911 0.1819 0.1435
O ×2 at 0.9593 0.6022 0.9345
O ×2 at 0.6785 0.9759 0.6954
O ×2 at 0.8064 0.8099 0.6521
O ×2 at 0.7248 0.5847 0.7062
O ×2 at 0.8963 0.9935 0.9013
O ×2 at 0.6247 0.7754 0.7766
O ×2 at 0.4867 0.9375 0.8165
O ×2 at 0.0406 0.8039 0.1777
O ×2 at 0.8377 0.7853 0.9691
O ×2 at 0.9258 0.9759 0.2240
O ×2 at 0.7105 0.9581 0.0201
O ×2 at 0.2288 0.8391 0.0561
O ×2 at 0.8204 0.2463 0.2798
O ×2 at 0.8904 0.5317 0.1780
O ×2 at 0.6086 0.5246 0.9221
O ×2 at 0.6381 0.4595 0.3030
O ×2 at 0.7755 0.7262 0.2488
O ×2 at 0.9457 0.7398 0.4811
O ×2 at 0.5527 0.2401 0.9785
O ×2 at 0.1339 0.5397 0.4407
O ×2 at 0.3450 0.8136 0.4970
O ×2 at 0.3874 0.1359 0.7076
O ×2 at 0.2850 0.6828 0.2231
O ×2 at 0.5572 0.6729 0.4095
Volume 550.0 Å³ per formula unit, formation energy −8943 kJ/mol

* * *

# Relaxed crystal structures (±1.5 kcal/mol per atom)

### Co6O5F7
Space group P1 (No. 1), 18 atoms in the conventional cell
Cell: a = 5.440 Å, b = 5.459 Å, c = 7.138 Å, α = 73.29 °, β = 72.95 °, γ = 73.23 °
Co ×1; neighbours 3 O at 1.82–1.99 Å, 3 F at 2.06 Å
Co ×1; neighbours 2 O at 1.77–1.94 Å, 4 F at 2.01–2.10 Å
Co ×1; neighbours 4 O at 1.81–2.09 Å, 2 F at 2.01–2.04 Å
Co ×1; neighbours 2 O at 1.83–1.95 Å, 4 F at 2.01 Å
Co ×1; neighbours 2 O at 1.79–1.93 Å, 4 F at 1.96–2.07 Å
Co ×1; neighbours 2 O at 1.86–1.91 Å, 4 F at 2.00–2.02 Å
O ×1; neighbours 3 Co at 1.81–1.93 Å
O ×1; neighbours 3 Co at 1.83–2.06 Å
O ×1; neighbours 3 Co at 1.77–2.09 Å
O ×1; neighbours 3 Co at 1.82–1.94 Å
O ×1; neighbours 3 Co at 1.79–1.99 Å
F ×1; neighbours 3 Co at 2.02–2.07 Å
F ×1; neighbours 3 Co at 2.04–2.08 Å
F ×1; neighbours 3 Co at 1.97–2.10 Å
F ×1; neighbours 3 Co at 1.96–2.01 Å
F ×1; neighbours 3 Co at 2.01–2.05 Å
F ×1; neighbours 3 Co at 2.00–2.07 Å
F ×1; neighbours 3 Co at 2.01–2.06 Å
Volume 189.2 Å³ per formula unit, formation energy −683 kcal/mol

### YFe11TiN
Space group Imm2 (No. 44), 28 atoms in the conventional cell
Cell: a = 4.780 Å, b = 8.622 Å, c = 8.563 Å
Y ×2; neighbours 2 N at 2.39 Å, 19 Fe at 3.00–3.31 Å, 1 Ti at 3.19 Å
Ti ×2; neighbours 13 Fe at 2.38–2.92 Å, 1 Y at 3.19 Å
Fe ×2; neighbours 1 N at 1.92 Å, 10 Fe at 2.46–2.73 Å, 2 Y at 3.04 Å
Fe ×2; neighbours 1 N at 1.92 Å, 8 Fe at 2.49–2.68 Å, 2 Ti at 2.69 Å, 2 Y at 3.09 Å
Fe ×4; neighbours 1 N at 1.91 Å, 9 Fe at 2.44–2.73 Å, 1 Ti at 2.67 Å, 2 Y at 3.06 Å
Fe ×8; neighbours 9 Fe at 2.38–2.64 Å, 1 Ti at 2.68 Å, 2 Y at 3.22–3.31 Å
Fe ×2; neighbours 1 Ti at 2.38 Å, 12 Fe at 2.61–2.95 Å, 1 Y at 3.00 Å
Fe ×4; neighbours 11 Fe at 2.43–2.95 Å, 2 Ti at 2.92 Å, 1 Y at 3.10 Å
N ×2; neighbours 4 Fe at 1.91 Å, 2 Y at 2.39 Å
Volume 176.4 Å³ per formula unit, formation energy −49 kcal/mol

### PaInO4
Space group P4/mmm (No. 123), 6 atoms in the conventional cell
Cell: a = 3.745 Å, c = 5.216 Å
Pa ×1; neighbours 8 O at 2.28 Å
In ×1; neighbours 8 O at 2.29 Å
O ×4; neighbours 2 Pa at 2.28 Å, 2 In at 2.29 Å
Volume 73.1 Å³ per formula unit, formation energy −418 kcal/mol
Same arrangement of atoms: Na4SeS, PuPaO4, CeThO4, TbPaO4

### Rb4Zr3Se14
Space group C2/c (No. 15), 84 atoms in the conventional cell
Cell: a = 22.425 Å, b = 8.543 Å, c = 13.819 Å, β = 110.76 °
Rb ×8; neighbours 10 Se at 3.37–3.92 Å
Rb ×8; neighbours 10 Se at 3.41–3.94 Å
Zr ×8; neighbours 7 Se at 2.56–2.86 Å
Zr ×4; neighbours 8 Se at 2.69–2.81 Å
Se ×8; neighbours 1 Se at 2.38 Å, 1 Zr at 2.71 Å, 3 Rb at 3.49–3.59 Å
Se ×8; neighbours 1 Se at 2.37 Å, 2 Zr at 2.77–2.79 Å, 2 Rb at 3.44–3.92 Å
Se ×8; neighbours 1 Se at 2.37 Å, 2 Zr at 2.73–2.81 Å, 3 Rb at 3.67–3.94 Å
Se ×8; neighbours 1 Se at 2.38 Å, 2 Zr at 2.69–2.86 Å, 2 Rb at 3.40–3.47 Å
Se ×8; neighbours 2 Zr at 2.56–2.71 Å, 3 Rb at 3.37–3.78 Å
Se ×8; neighbours 1 Se at 2.37 Å, 1 Zr at 2.64 Å, 4 Rb at 3.41–3.92 Å
Se ×8; neighbours 1 Se at 2.37 Å, 1 Zr at 2.72 Å, 3 Rb at 3.51–3.57 Å
Volume 618.8 Å³ per formula unit, formation energy −573 kcal/mol

### Ho2RuRh
Space group Fm-3m (No. 225), 16 atoms in the conventional cell
Cell: a = 6.716 Å
Ho ×8; neighbours 4 Ru at 2.91 Å, 4 Rh at 2.91 Å, 18 Ho at 3.36–4.75 Å
Ru ×4; neighbours 8 Ho at 2.91 Å, 6 Rh at 3.36 Å
Rh ×4; neighbours 8 Ho at 2.91 Å, 6 Ru at 3.36 Å
Volume 75.7 Å³ per formula unit, formation energy −59 kcal/mol
Same arrangement of atoms: Gd2RhPd

### Cs3Ac
Space group Fm-3m (No. 225), 16 atoms in the conventional cell
Cell: a = 10.749 Å
Cs ×8; neighbours 10 Cs at 4.65–5.37 Å, 4 Ac at 4.65 Å
Cs ×4; neighbours 8 Cs at 4.65 Å, 6 Ac at 5.37 Å
Ac ×4; neighbours 14 Cs at 4.65–5.37 Å
Volume 310.5 Å³ per formula unit, formation energy 47 kcal/mol
Same arrangement of atoms: Yb3V, PmCd3, K3Tb, Y3Sn

### LiCoP4O12
Space group C2/m (No. 12), 72 atoms in the conventional cell
Cell: a = 16.931 Å, b = 12.121 Å, c = 5.102 Å, β = 101.50 °
Li ×4; neighbours 2 O at 1.82 Å
Co ×4; neighbours 6 O at 1.96–2.01 Å
P ×8; neighbours 4 O at 1.49–1.58 Å
P ×8; neighbours 4 O at 1.46–1.60 Å
O ×8; neighbours 2 P at 1.57–1.60 Å
O ×8; neighbours 1 P at 1.49 Å, 1 Co at 2.01 Å
O ×8; neighbours 1 P at 1.46 Å, 1 Li at 1.82 Å
O ×4; neighbours 2 P at 1.59 Å
O ×8; neighbours 1 P at 1.49 Å, 1 Co at 1.96 Å
O ×8; neighbours 1 P at 1.50 Å, 1 Co at 1.97 Å
O ×4; neighbours 2 P at 1.58 Å
Volume 256.5 Å³ per formula unit, formation energy −932 kcal/mol

### Ca3YGa3B4O15
Space group Pm (No. 6), 104 atoms in the conventional cell
Cell: a = 10.497 Å, b = 11.732 Å, c = 10.501 Å, β = 119.96 °
Ca: neighbours 6 to 9 O at 2.17–2.64 Å
Y: neighbours 6 to 9 O at 2.13–2.55 Å
Ga: neighbours 6 O at 1.85–2.20 Å
B: neighbours 3 O at 1.36–1.41 Å
O: neighbours 0 to 1 B at 1.36–1.41 Å, 0 to 2 Ga at 1.85–2.20 Å, 0 to 1 Y at 2.13–2.55 Å, 0 to 3 Ca at 2.17–2.64 Å
Volume 280.1 Å³ per formula unit, formation energy −1778 kcal/mol